# Relaxed crystal structure (computed, ±3 kJ/mol per atom)

LuNbO4
Space group C2/m (No. 12), 24 atoms in the conventional cell
Cell: a = 13.250 Å, b = 3.949 Å, c = 7.013 Å, β = 106.49 °
Lu ×4 at 0.3028 0.5000 0.2081; neighbours 6 O at 2.13–2.35 Å
Nb ×4 at 0.4018 0.5000 0.7922; neighbours 6 O at 1.80–2.28 Å
O ×4 at 0.4500 0.5000 0.1318; neighbours 2 Nb at 1.88–2.28 Å, 1 Lu at 2.16 Å
O ×4 at 0.3665 0.5000 0.5244; neighbours 1 Nb at 1.80 Å, 1 Lu at 2.14 Å
O ×4 at 0.2428 0.0000 0.1407; neighbours 1 Nb at 2.10 Å, 3 Lu at 2.13–2.35 Å
O ×4 at 0.3755 0.0000 0.8097; neighbours 2 Nb at 2.01 Å, 1 Lu at 2.33 Å
Volume 88.0 Å³ per formula unit, formation energy -1936 kJ/mol